Crystal structures (computed, ±3 kJ/mol per atom)

ScTlTe2
Space group R-3m (No. 166), 12 atoms in the conventional cell
Cell: a = 4.198 Å, c = 23.967 Å
Sc ×3 at 0.0000 0.0000 0.0000; neighbours 6 Te at 2.93 Å, 6 Sc at 4.20 Å
Tl ×3 at 0.6667 0.3333 0.8333; neighbours 6 Te at 3.38 Å
Te ×6 at 0.0000 0.0000 0.7350; neighbours 3 Sc at 2.93 Å, 3 Tl at 3.38 Å
Volume 122.0 Å³ per formula unit, formation energy -400 kJ/mol
Same arrangement of atoms: HoTlTe2

---

SrMoO3
Space group I4/mcm (No. 140), 20 atoms in the conventional cell
Cell: a = 5.590 Å, c = 7.937 Å
Sr ×4 at 0.0000 0.5000 0.2500; neighbours 12 O at 2.68–2.93 Å
Mo ×4 at 0.0000 0.0000 0.5000; neighbours 6 O at 1.98 Å
O ×8 at 0.7721 0.7279 0.0000; neighbours 2 Mo at 1.98 Å, 4 Sr at 2.68–2.93 Å
O ×4 at 0.5000 0.5000 0.2500; neighbours 2 Mo at 1.98 Å, 4 Sr at 2.79 Å
Volume 62.0 Å³ per formula unit, formation energy -1265 kJ/mol
Same arrangement of atoms: BaTbO3, CeAlO3, LaAlO3, BaZrO3

---

MgZn2V4O12
Space group P1 (No. 1), 19 atoms in the conventional cell
Cell: a = 5.026 Å, b = 5.181 Å, c = 7.360 Å, α = 89.07 °, β = 89.61 °, γ = 88.36 °
Mg ×1 at 0.9954 0.0640 0.7747; neighbours 7 O at 2.02–2.53 Å
V ×1 at 0.5109 0.0108 0.0117; neighbours 6 O at 1.74–2.10 Å
V ×1 at 0.0073 0.5147 0.0323; neighbours 6 O at 1.66–2.30 Å
V ×1 at 0.0387 0.5211 0.5107; neighbours 6 O at 1.66–2.24 Å
V ×1 at 0.5026 0.0269 0.5107; neighbours 6 O at 1.67–2.15 Å
Zn ×1 at 0.5262 0.5663 0.7695; neighbours 6 O at 1.97–2.34 Å
Zn ×1 at 0.0038 0.9957 0.2526; neighbours 3 O at 1.93–1.99 Å
O ×1 at 0.7983 0.7771 0.5576; neighbours 2 V at 1.80–1.97 Å, 1 Zn at 2.34 Å, 1 Mg at 2.43 Å
O ×1 at 0.2859 0.6964 0.4313; neighbours 2 V at 1.66–2.15 Å
O ×1 at 0.6990 0.2899 0.9165; neighbours 2 V at 1.87–2.15 Å, 1 Zn at 1.97 Å, 1 Mg at 2.14 Å
O ×1 at 0.1631 0.1744 0.0398; neighbours 2 V at 1.91–1.93 Å, 1 Zn at 1.98 Å, 1 Mg at 2.22 Å
O ×1 at 0.1565 0.1814 0.4494; neighbours 2 V at 1.90–1.95 Å, 1 Zn at 1.93 Å
O ×1 at 0.6739 0.2889 0.5563; neighbours 2 V at 1.67–2.24 Å, 1 Zn at 2.25 Å, 1 Mg at 2.53 Å
O ×1 at 0.2887 0.6828 0.0531; neighbours 2 V at 1.69–2.08 Å
O ×1 at 0.8088 0.7861 0.9273; neighbours 2 V at 1.86–1.97 Å, 1 Mg at 2.06 Å, 1 Zn at 2.20 Å
O ×1 at 0.1348 0.4527 0.7347; neighbours 2 V at 1.75–2.30 Å, 1 Zn at 2.09 Å, 1 Mg at 2.17 Å
O ×1 at 0.6079 0.0198 0.2380; neighbours 2 V at 1.74–2.07 Å, 1 Zn at 1.99 Å
O ×1 at 0.3770 0.9386 0.7485; neighbours 2 V at 1.91–2.10 Å, 1 Mg at 2.02 Å, 1 Zn at 2.05 Å
O ×1 at 0.8879 0.5249 0.2436; neighbours 2 V at 1.66–2.11 Å
Volume 191.5 Å³ per formula unit, formation energy -4215 kJ/mol

---

SrGd2Fe3O9
Space group P-3m1 (No. 164), 15 atoms in the conventional cell
Cell: a = 5.426 Å, c = 6.626 Å
Sr ×1 at 0.0000 0.0000 0.5000; neighbours 12 O at 2.71–2.80 Å
Gd ×2 at 0.6667 0.3333 0.8516; neighbours 12 O at 2.52–2.81 Å
Fe ×2 at 0.6667 0.3333 0.3408; neighbours 6 O at 1.89–1.95 Å
Fe ×1 at 0.0000 0.0000 0.0000; neighbours 6 O at 1.92 Å
O ×6 at 0.8275 0.1725 0.1552; neighbours 2 Fe at 1.92–1.95 Å, 3 Gd at 2.52–2.71 Å, 1 Sr at 2.80 Å
O ×3 at 0.5000 0.5000 0.5000; neighbours 2 Fe at 1.89 Å, 2 Sr at 2.71 Å, 2 Gd at 2.81 Å
Volume 168.9 Å³ per formula unit, formation energy -3653 kJ/mol
Same arrangement of atoms: Ba2LaFe3O9, SrLa2Mn3O9, RbLa2Ti3O9, KBa2Bi3O9